# Crystal structures (calculated, from a machine-learned potential, ±1.2 kcal/mol per atom)

LiMnP2O7
Space group P1 (No. 1), 44 atoms in the conventional cell
Cell: a = 6.873 Å, b = 8.037 Å, c = 9.381 Å, α = 89.20 °, β = 70.04 °, γ = 88.54 °
Li ×1 at 0.8460 0.3496 0.1127
Li ×1 at 0.4148 0.1615 0.5113
Li ×1 at 0.8889 0.6608 0.6082
Li ×1 at 0.3977 0.8492 0.9960
Mn ×1 at 0.4902 0.2483 0.0091
Mn ×1 at 0.9839 0.2461 0.4977
Mn ×1 at 0.9807 0.7499 0.9985
Mn ×1 at 0.4923 0.7505 0.5078
P ×1 at 0.6324 0.9847 0.2089
P ×1 at 0.3807 0.4756 0.3023
P ×1 at 0.0456 0.9295 0.6886
P ×1 at 0.9394 0.4291 0.8050
P ×1 at 0.0552 0.0758 0.1899
P ×1 at 0.9535 0.5642 0.3065
P ×1 at 0.6147 0.0185 0.7066
P ×1 at 0.3585 0.5198 0.8009
O ×1 at 0.7075 0.8357 0.1075
O ×1 at 0.5335 0.9464 0.3766
O ×1 at 0.4982 0.6027 0.3550
O ×1 at 0.4810 0.0875 0.1585
O ×1 at 0.1817 0.4088 0.7840
O ×1 at 0.5217 0.4152 0.1471
O ×1 at 0.1580 0.7832 0.5950
O ×1 at 0.0281 0.9265 0.8538
O ×1 at 0.2972 0.3354 0.4126
O ×1 at 0.1098 0.1007 0.6191
O ×1 at 0.8734 0.6043 0.8589
O ×1 at 0.1952 0.5797 0.2769
O ×1 at 0.9306 0.4195 0.6441
O ×1 at 0.8362 0.2921 0.9120
O ×1 at 0.1600 0.2241 0.0986
O ×1 at 0.0384 0.0743 0.3558
O ×1 at 0.8144 0.9023 0.6855
O ×1 at 0.1235 0.9067 0.1210
O ×1 at 0.8914 0.3889 0.3651
O ×1 at 0.6700 0.1669 0.6035
O ×1 at 0.9342 0.5750 0.1487
O ×1 at 0.8451 0.6987 0.4160
O ×1 at 0.5204 0.0546 0.8753
O ×1 at 0.8180 0.1065 0.1914
O ×1 at 0.4859 0.4065 0.8646
O ×1 at 0.4720 0.9040 0.6645
O ×1 at 0.4951 0.5745 0.6446
O ×1 at 0.2648 0.6662 0.9061
Volume 121.7 Å³ per formula unit, formation energy −622 kcal/mol

NaLaScPS2O12
Space group P1 (No. 1), 108 atoms in the conventional cell
Cell: a = 8.561 Å, b = 8.640 Å, c = 23.858 Å, α = 88.74 °, β = 89.23 °, γ = 61.48 °
Na: neighbours 6 to 7 O at 2.24–3.03 Å
La: neighbours 7 to 8 O at 2.26–2.89 Å
Sc: neighbours 6 O at 1.97–2.18 Å
P: neighbours 4 O at 1.51–1.57 Å
S: neighbours 4 O at 1.45–1.50 Å
O: neighbours 0 to 1 P at 1.51–1.57 Å, 0 to 1 Sc at 1.97–2.18 Å, 0 to 2 Na at 2.24–3.03 Å, 0 to 1 S at 1.45–1.50 Å, 0 to 2 La at 2.26–2.89 Å
Volume 258.4 Å³ per formula unit, formation energy −1085 kcal/mol

Co7VN4
Space group P1 (No. 1), 96 atoms in the conventional cell
Cell: a = 9.534 Å, b = 9.662 Å, c = 10.085 Å, α = 88.49 °, β = 88.28 °, γ = 88.49 °
V: neighbours 4 N at 1.85–2.03 Å, 3 to 7 Co at 2.43–2.73 Å
Co: neighbours 1 to 4 N at 1.79–2.61 Å, 1 to 7 Co at 2.31–2.59 Å, 0 to 2 V at 2.43–2.73 Å
N: neighbours 4 to 6 Co at 1.79–2.61 Å, 1 V at 1.85–2.03 Å
Volume 116.0 Å³ per formula unit, formation energy 18 kcal/mol

HgClO6
Space group C2/c (No. 15), 64 atoms in the conventional cell
Cell: a = 21.696 Å, b = 7.218 Å, c = 6.932 Å, β = 103.26 °
Hg ×8 at 0.9547 0.8105 0.8338
Cl ×8 at 0.8919 0.3131 0.6727
O ×8 at 0.8796 0.1980 0.4857
O ×8 at 0.0725 0.8013 0.1706
O ×8 at 0.8326 0.3641 0.7059
O ×8 at 0.9292 0.4693 0.6399
O ×8 at 0.8158 0.8460 0.5721
O ×8 at 0.7803 0.0482 0.1285
Volume 132.1 Å³ per formula unit, formation energy −7 kcal/mol

MgFeV3O8
Space group P1 (No. 1), 13 atoms in the conventional cell
Cell: a = 5.028 Å, b = 5.535 Å, c = 5.568 Å, α = 86.72 °, β = 85.70 °, γ = 72.11 °
Mg ×1 at 0.0706 0.5087 0.1339
V ×1 at 0.9258 0.0517 0.0915
V ×1 at 0.4749 0.6609 0.3967
V ×1 at 0.9999 0.2794 0.6142
Fe ×1 at 0.5027 0.9037 0.8455
O ×1 at 0.7683 0.0996 0.8029
O ×1 at 0.7222 0.8025 0.1647
O ×1 at 0.8082 0.3011 0.2942
O ×1 at 0.2522 0.4737 0.4523
O ×1 at 0.7053 0.6019 0.6613
O ×1 at 0.2875 0.9611 0.5411
O ×1 at 0.1832 0.2259 0.9273
O ×1 at 0.2508 0.7716 0.0743
Volume 147.0 Å³ per formula unit, formation energy −715 kcal/mol

VMn2Ga
Space group Fm-3m (No. 225), 16 atoms in the conventional cell
Cell: a = 5.848 Å
Mn ×8 at 0.2500 0.7500 0.7500
V ×4 at 0.0000 0.0000 0.0000
Ga ×4 at 0.5000 0.0000 0.0000
Volume 50.0 Å³ per formula unit, formation energy −22 kcal/mol